Lowest-energy products of mixtures of solids, 0 K (calculated)

RbBr + ZrBr4: no products of lower energy found

RbBr + BBr3: no products of lower energy found

2 Na2S + Ga2S3 → Na4Ga2S5
Formation energies (kcal/mol): Na2S -89; Ga2S3 -100; Na4Ga2S5 -312.
ΔE = 1×(-312) − 2×(-89) − 1×(-100) = -34 ± 6 kcal/mol

NdI3 + Be: no products of lower energy found
YN + 3 Al -> AlN + YAl2   -1.14 ± 0.4 eV
ReF7 + MnF4: no products of lower energy found
BeTe + Er2Te3: no products of lower energy found
CaO + Eu2O3: no products of lower energy found
4 AlCl3 + 3 Tl -> Al + 3 TlAlCl4   -0.41 ± 0.4 eV
6 HBr + 2 Dy -> 3 H2 + 2 DyBr3   -12.83 ± 0.7 eV
Sc2Se3 + Os: no products of lower energy found
Ho2O3 + Pt: no products of lower energy found
5 In2Se3 + 6 Np -> 4 In + 6 InSe + 3 Np2Se3   -18.13 ± 1.2 eV